# Crystal structures (computed, ±5 kJ/mol per atom)

Pd3In
Space group I4/mmm (No. 139), 16 atoms in the conventional cell
Cell: a = 4.028 Å, c = 15.188 Å
In ×4 at 0.5000 0.5000 0.3751; neighbours 12 Pd at 2.77–2.85 Å
Pd ×4 at 0.0000 0.5000 0.5000; neighbours 4 In at 2.77 Å, 8 Pd at 2.78–2.85 Å
Pd ×4 at 0.0000 0.5000 0.2500; neighbours 8 Pd at 2.76–2.85 Å, 4 In at 2.77 Å
Pd ×4 at 0.5000 0.5000 0.1260; neighbours 8 Pd at 2.76–2.78 Å, 4 In at 2.85 Å
Volume 61.6 Å³ per formula unit, formation energy -217 kJ/mol

---

PdIn
Space group Pm-3m (No. 221), 2 atoms in the conventional cell
Cell: a = 3.221 Å
In ×1 at 0.0000 0.0000 0.0000; neighbours 8 Pd at 2.79 Å, 6 In at 3.22 Å
Pd ×1 at 0.5000 0.5000 0.5000; neighbours 8 In at 2.79 Å, 6 Pd at 3.22 Å
Volume 33.4 Å³ per formula unit, formation energy -129 kJ/mol

---

PmPd2In
Space group Fm-3m (No. 225), 16 atoms in the conventional cell
Cell: a = 6.773 Å
Pm ×4 at 0.0000 0.5000 0.0000; neighbours 8 Pd at 2.93 Å, 6 In at 3.39 Å, 12 Pm at 4.79 Å
In ×4 at 0.0000 0.0000 0.0000; neighbours 8 Pd at 2.93 Å, 6 Pm at 3.39 Å
Pd ×8 at 0.2500 0.2500 0.7500; neighbours 4 In at 2.93 Å, 4 Pm at 2.93 Å, 6 Pd at 3.39 Å
Volume 77.7 Å³ per formula unit, formation energy -330 kJ/mol